# Relaxed crystal structures (computed, machine-learned potential, ±0.04 eV/atom)

Na2ThTi3O9
Space group P-3m1 (No. 164), 15 atoms in the conventional cell
Cell: a = 5.425 Å, c = 6.644 Å
Na ×2 at 0.6667 0.3333 0.3237; neighbours 12 O at 2.66–2.90 Å
Th ×1 at 0.0000 0.0000 0.0000; neighbours 12 O at 2.58–2.71 Å
Ti ×1 at 0.0000 0.0000 0.5000; neighbours 6 O at 1.92 Å
Ti ×2 at 0.6667 0.3333 0.8230; neighbours 6 O at 1.89–1.96 Å
O ×6 at 0.6824 0.8412 0.3172; neighbours 2 Ti at 1.89–1.92 Å, 1 Th at 2.58 Å, 3 Na at 2.71–2.90 Å
O ×3 at 0.0000 0.5000 0.0000; neighbours 2 Ti at 1.96 Å, 2 Na at 2.66 Å, 2 Th at 2.71 Å
Volume 169.3 Å³ per formula unit, formation energy -3.191 eV/atom

---

NaTi3O9
Space group C2/m (No. 12), 52 atoms in the conventional cell
Cell: a = 16.233 Å, b = 3.772 Å, c = 11.917 Å, β = 118.84 °
Na ×4 at 0.9323 0.0000 0.6720; neighbours 8 O at 2.51–2.94 Å
Ti ×4 at 0.8438 0.5000 0.0819; neighbours 6 O at 1.76–2.25 Å
Ti ×4 at 0.0716 0.5000 0.6273; neighbours 6 O at 1.86–2.11 Å, 1 Ti at 2.79 Å
Ti ×4 at 0.2448 0.0000 0.7925; neighbours 7 O at 1.78–2.09 Å
O ×4 at 0.1938 0.0000 0.9235; neighbours 4 Ti at 1.97–2.25 Å
O ×4 at 0.3563 0.0000 0.9343; neighbours 2 Ti at 1.78–1.86 Å
O ×8 at 0.2996 0.1740 0.6783; neighbours 1 O at 1.31 Å, 1 Ti at 2.06 Å, 1 Na at 2.51 Å
O ×4 at 0.0444 0.5000 0.7819; neighbours 2 Ti at 1.76–2.09 Å, 2 Na at 2.51 Å
O ×4 at 0.2075 0.5000 0.7885; neighbours 4 Ti at 1.97–2.11 Å
O ×4 at 0.9410 0.5000 0.5381; neighbours 2 Ti at 1.86–1.88 Å, 2 Na at 2.52 Å
O ×4 at 0.1056 0.0000 0.6505; neighbours 3 Ti at 1.95–2.07 Å, 1 Na at 2.94 Å
O ×4 at 0.9913 0.0000 0.9451; neighbours 1 O at 1.20 Å, 1 Na at 2.92 Å
Volume 159.8 Å³ per formula unit, formation energy -2.441 eV/atom

---

Na6Ti2O7
Space group P1 (No. 1), 45 atoms in the conventional cell
Cell: a = 7.792 Å, b = 8.225 Å, c = 10.720 Å, α = 81.57 °, β = 74.71 °, γ = 74.14 °
Na ×1 at 0.3132 0.0020 0.1151; neighbours 6 O at 2.41–2.76 Å
Na ×1 at 0.9576 0.2733 0.1637; neighbours 5 O at 2.15–2.86 Å
Na ×1 at 0.4879 0.0752 0.6254; neighbours 6 O at 2.38–2.79 Å
Na ×1 at 0.1829 0.4059 0.6013; neighbours 4 O at 2.26–2.39 Å
Na ×1 at 0.1646 0.5660 0.1110; neighbours 4 O at 2.23–2.34 Å
Na ×1 at 0.5469 0.3056 0.1121; neighbours 4 O at 2.31–2.53 Å
Na ×1 at 0.5855 0.3420 0.4020; neighbours 5 O at 2.33–2.78 Å
Na ×1 at 0.8885 0.0130 0.4157; neighbours 6 O at 2.25–2.88 Å
Na ×1 at 0.2096 0.7194 0.3447; neighbours 5 O at 2.24–2.53 Å
Na ×1 at 0.1081 0.9938 0.5916; neighbours 6 O at 2.27–2.87 Å
Na ×1 at 0.7909 0.2832 0.6556; neighbours 5 O at 2.26–2.50 Å
Na ×1 at 0.4177 0.6600 0.5862; neighbours 5 O at 2.30–2.77 Å
Na ×1 at 0.8344 0.4308 0.8923; neighbours 4 O at 2.24–2.34 Å
Na ×1 at 0.4484 0.6908 0.8869; neighbours 4 O at 2.32–2.47 Å
Na ×1 at 0.5121 0.9338 0.3741; neighbours 6 O at 2.37–2.84 Å
Na ×1 at 0.8161 0.5941 0.3971; neighbours 4 O at 2.26–2.37 Å
Na ×1 at 0.0547 0.7014 0.8138; neighbours 4 O at 2.14–2.58 Å
Na ×1 at 0.6773 0.9921 0.8826; neighbours 5 O at 2.39–2.47 Å
Ti ×1 at 0.1816 0.2157 0.3576; neighbours 4 O at 1.81–1.84 Å
Ti ×1 at 0.1562 0.0640 0.8514; neighbours 4 O at 1.76–1.88 Å
Ti ×1 at 0.4122 0.3345 0.8322; neighbours 4 O at 1.77–1.94 Å
Ti ×1 at 0.5926 0.6661 0.1640; neighbours 4 O at 1.77–1.95 Å
Ti ×1 at 0.8465 0.9403 0.1553; neighbours 4 O at 1.76–1.88 Å
Ti ×1 at 0.8140 0.7849 0.6424; neighbours 4 O at 1.81–1.84 Å
O ×1 at 0.2449 0.2901 0.1883; neighbours 1 Ti at 1.81 Å, 4 Na at 2.27–2.48 Å
O ×1 at 0.3410 0.2126 0.4564; neighbours 1 Ti at 1.83 Å, 5 Na at 2.26–2.87 Å
O ×1 at 0.3632 0.1118 0.8767; neighbours 2 Ti at 1.85–1.94 Å, 3 Na at 2.39–2.64 Å
O ×1 at 0.9579 0.7674 0.2462; neighbours 1 Ti at 1.76 Å, 4 Na at 2.26–2.76 Å
O ×1 at 0.7367 0.1093 0.2574; neighbours 1 Ti at 1.78 Å, 5 Na at 2.25–2.53 Å
O ×1 at 0.7990 0.0073 0.6489; neighbours 1 Ti at 1.81 Å, 5 Na at 2.26–2.43 Å
O ×1 at 0.0589 0.6911 0.5739; neighbours 1 Ti at 1.84 Å, 5 Na at 2.29–2.77 Å
O ×1 at 0.4686 0.3733 0.6563; neighbours 1 Ti at 1.82 Å, 5 Na at 2.33–2.66 Å
O ×1 at 0.6158 0.3029 0.8867; neighbours 1 Ti at 1.77 Å, 4 Na at 2.25–2.50 Å
O ×1 at 0.2423 0.5092 0.9030; neighbours 1 Ti at 1.77 Å, 3 Na at 2.14–2.43 Å
O ×1 at 0.3871 0.6985 0.1112; neighbours 1 Ti at 1.78 Å, 4 Na at 2.29–2.53 Å
O ×1 at 0.7520 0.4801 0.1028; neighbours 1 Ti at 1.77 Å, 3 Na at 2.15–2.40 Å
O ×1 at 0.5320 0.6368 0.3405; neighbours 1 Ti at 1.82 Å, 5 Na at 2.37–2.57 Å
O ×1 at 0.9383 0.3083 0.4293; neighbours 1 Ti at 1.84 Å, 5 Na at 2.29–2.86 Å
O ×1 at 0.1981 0.9925 0.3545; neighbours 1 Ti at 1.81 Å, 5 Na at 2.24–2.48 Å
O ×1 at 0.0119 0.0272 0.0182; neighbours 2 Ti at 1.88 Å, 2 Na at 2.61–2.76 Å
O ×1 at 0.2413 0.8829 0.7597; neighbours 1 Ti at 1.78 Å, 5 Na at 2.27–2.79 Å
O ×1 at 0.0458 0.2324 0.7561; neighbours 1 Ti at 1.76 Å, 4 Na at 2.27–2.69 Å
O ×1 at 0.6598 0.8819 0.1065; neighbours 2 Ti at 1.86–1.95 Å, 3 Na at 2.42–2.84 Å
O ×1 at 0.6540 0.7917 0.5436; neighbours 1 Ti at 1.82 Å, 5 Na at 2.30–2.88 Å
O ×1 at 0.7520 0.7047 0.8100; neighbours 1 Ti at 1.81 Å, 4 Na at 2.28–2.47 Å
Volume 211.8 Å³ per formula unit, formation energy -2.411 eV/atom

---

Na2TiO3
Space group Imm2 (No. 44), 12 atoms in the conventional cell
Cell: a = 2.934 Å, b = 9.690 Å, c = 4.899 Å
Na ×4 at 0.0000 0.3255 0.9817; neighbours 6 O at 2.29–2.61 Å
Ti ×2 at 0.5000 0.5000 0.4369; neighbours 5 O at 1.73–1.98 Å
O ×4 at 0.0000 0.3670 0.5082; neighbours 2 Ti at 1.98 Å, 4 Na at 2.35–2.61 Å
O ×2 at 0.5000 0.5000 0.0833; neighbours 1 Ti at 1.73 Å, 4 Na at 2.29 Å
Volume 69.6 Å³ per formula unit, formation energy -2.641 eV/atom

---

Na6Ti6O13
Space group P1 (No. 1), 25 atoms in the conventional cell
Cell: a = 3.842 Å, b = 9.402 Å, c = 10.294 Å, α = 71.88 °, β = 86.98 °, γ = 88.77 °
Na ×1 at 0.2586 0.8742 0.1180; neighbours 4 O at 2.33–2.39 Å
Na ×1 at 0.7065 0.1178 0.8931; neighbours 5 O at 2.41–2.48 Å
Na ×1 at 0.3145 0.5342 0.1908; neighbours 5 O at 2.31–2.98 Å
Na ×1 at 0.6745 0.4588 0.8259; neighbours 5 O at 2.36–2.89 Å
Na ×1 at 0.1106 0.7278 0.8452; neighbours 3 O at 2.27–2.45 Å
Na ×1 at 0.9421 0.2752 0.1636; neighbours 2 O at 2.25–2.49 Å
Ti ×1 at 0.7369 0.9354 0.3414; neighbours 5 O at 1.90–2.42 Å, 2 Ti at 2.82–2.86 Å
Ti ×1 at 0.2335 0.0564 0.7016; neighbours 6 O at 1.76–2.27 Å
Ti ×1 at 0.7572 0.5981 0.3847; neighbours 6 O at 1.78–2.17 Å
Ti ×1 at 0.2198 0.4136 0.6243; neighbours 6 O at 1.77–2.19 Å
Ti ×1 at 0.7465 0.2484 0.4719; neighbours 6 O at 1.79–2.18 Å
Ti ×1 at 0.2264 0.7665 0.5307; neighbours 6 O at 1.82–2.26 Å, 2 Ti at 2.82–2.86 Å
O ×1 at 0.7325 0.7397 0.4967; neighbours 4 Ti at 1.98–2.03 Å
O ×1 at 0.2443 0.2526 0.5143; neighbours 4 Ti at 1.96–2.21 Å
O ×1 at 0.7594 0.7464 0.2271; neighbours 2 Ti at 1.78–2.42 Å, 4 Na at 2.33–2.98 Å
O ×1 at 0.2102 0.2592 0.7764; neighbours 2 Ti at 1.77–2.27 Å, 4 Na at 2.41–2.89 Å
O ×1 at 0.7277 0.4173 0.5774; neighbours 4 Ti at 1.97–2.18 Å, 1 Na at 2.70 Å
O ×1 at 0.2491 0.5879 0.4256; neighbours 4 Ti at 1.95–2.26 Å, 1 Na at 2.62 Å
O ×1 at 0.7852 0.4280 0.3172; neighbours 2 Ti at 1.93 Å, 3 Na at 2.31–2.49 Å
O ×1 at 0.1984 0.5712 0.6953; neighbours 2 Ti at 1.84–2.08 Å, 3 Na at 2.36–2.45 Å
O ×1 at 0.7323 0.1006 0.6629; neighbours 3 Ti at 1.96–2.02 Å, 1 Na at 2.42 Å
O ×1 at 0.2421 0.9151 0.3344; neighbours 3 Ti at 1.92–2.07 Å, 1 Na at 2.37 Å
O ×1 at 0.7469 0.1252 0.3695; neighbours 2 Ti at 1.79–1.90 Å, 1 Na at 2.25 Å
O ×1 at 0.2296 0.8925 0.6342; neighbours 2 Ti at 1.82–1.88 Å, 1 Na at 2.27 Å
O ×1 at 0.2151 0.9577 0.8777; neighbours 1 Ti at 1.76 Å, 4 Na at 2.33–2.48 Å
Volume 352.9 Å³ per formula unit, formation energy -2.609 eV/atom

---

NaTi4O8
Space group P2_1/c (No. 14), 52 atoms in the conventional cell
Cell: a = 5.876 Å, b = 11.238 Å, c = 11.106 Å, β = 121.60 °
Na ×4 at 0.2230 0.4226 0.8985; neighbours 5 O at 2.23–3.02 Å
Ti ×4 at 0.0953 0.8759 0.9825; neighbours 6 O at 1.87–2.09 Å, 1 Ti at 2.84 Å
Ti ×4 at 0.6090 0.8800 0.9789; neighbours 6 O at 1.92–2.10 Å, 1 Ti at 2.84 Å
Ti ×4 at 0.1387 0.6710 0.7630; neighbours 6 O at 1.88–2.11 Å
Ti ×4 at 0.6412 0.6543 0.7644; neighbours 6 O at 1.82–2.12 Å
O ×4 at 0.0187 0.0398 0.8969; neighbours 4 Ti at 2.01–2.11 Å
O ×4 at 0.5306 0.0429 0.8989; neighbours 4 Ti at 1.98–2.10 Å
O ×4 at 0.2409 0.2280 0.8645; neighbours 3 Ti at 1.92–2.06 Å, 1 Na at 2.23 Å
O ×4 at 0.7455 0.2291 0.8641; neighbours 3 Ti at 1.87–2.12 Å
O ×4 at 0.2338 0.8142 0.8686; neighbours 3 Ti at 1.89–2.02 Å, 1 Na at 3.02 Å
O ×4 at 0.7508 0.8056 0.8692; neighbours 3 Ti at 1.91–1.99 Å
O ×4 at 0.9762 0.5914 0.8515; neighbours 2 Ti at 1.82–1.91 Å, 1 Na at 2.28 Å
O ×4 at 0.4736 0.5944 0.8578; neighbours 2 Ti at 1.88 Å, 2 Na at 2.34–2.61 Å
Volume 156.1 Å³ per formula unit, formation energy -3.107 eV/atom

---

Na2Ti2O5
Space group Pca2_1 (No. 29), 36 atoms in the conventional cell
Cell: a = 10.247 Å, b = 5.259 Å, c = 8.637 Å
Na ×4 at 0.4905 0.9906 0.9988; neighbours 6 O at 2.30–2.77 Å
Na ×4 at 0.7640 0.9417 0.7404; neighbours 8 O at 2.29–2.93 Å
Ti ×4 at 0.2353 0.5667 0.9650; neighbours 5 O at 1.71–2.82 Å
Ti ×4 at 0.4851 0.5270 0.7472; neighbours 4 O at 1.72–1.87 Å
O ×4 at 0.2537 0.8863 0.9976; neighbours 1 Ti at 1.71 Å, 4 Na at 2.29–2.77 Å
O ×4 at 0.4816 0.8544 0.7454; neighbours 1 Ti at 1.72 Å, 4 Na at 2.30–2.93 Å
O ×4 at 0.1588 0.5664 0.7670; neighbours 3 Ti at 1.85–2.82 Å, 2 Na at 2.81–2.89 Å
O ×4 at 0.8880 0.6079 0.5844; neighbours 2 Ti at 1.86 Å, 2 Na at 2.48–2.55 Å
O ×4 at 0.8926 0.5948 0.9183; neighbours 2 Ti at 1.87 Å, 2 Na at 2.50–2.73 Å
Volume 116.4 Å³ per formula unit, formation energy -2.809 eV/atom

---

Na2Ti6O13
Space group C2/m (No. 12), 42 atoms in the conventional cell
Cell: a = 15.024 Å, b = 3.732 Å, c = 9.140 Å, β = 98.67 °
Na ×4 at 0.9615 0.5000 0.7727; neighbours 6 O at 2.46–3.02 Å
Ti ×4 at 0.8339 0.0000 0.0628; neighbours 6 O at 1.80–2.20 Å
Ti ×4 at 0.8859 0.0000 0.4009; neighbours 6 O at 1.81–2.14 Å
Ti ×4 at 0.7286 0.5000 0.2712; neighbours 6 O at 1.74–2.24 Å
O ×4 at 0.8345 0.0000 0.5842; neighbours 2 Ti at 1.74–1.95 Å, 2 Na at 3.02 Å
O ×4 at 0.6425 0.0000 0.6188; neighbours 3 Ti at 1.92–2.04 Å
O ×4 at 0.8740 0.0000 0.8841; neighbours 2 Ti at 1.82–1.93 Å, 2 Na at 2.58 Å
O ×4 at 0.7029 0.0000 0.9296; neighbours 4 Ti at 1.95–2.24 Å
O ×2 at 0.0000 0.0000 0.5000; neighbours 2 Ti at 1.81 Å
O ×4 at 0.7393 0.5000 0.7462; neighbours 4 Ti at 1.94–2.20 Å
O ×4 at 0.5692 0.5000 0.7944; neighbours 2 Ti at 1.80–2.00 Å, 2 Na at 2.46 Å
Volume 253.3 Å³ per formula unit, formation energy -3.125 eV/atom